Relaxed crystal structures (calculated, from a machine-learned potential, ±0.05 eV per atom)

BaPb3
Space group R-3m (No. 166), 36 atoms in the conventional cell
Cell: a = 7.244 Å, c = 25.406 Å
Ba ×6 at 0.6667 0.3333 0.1164; neighbours 12 Pb at 3.60–3.63 Å, 6 Ba at 4.90–5.12 Å
Ba ×3 at 0.6667 0.3333 0.3333; neighbours 12 Pb at 3.62–3.64 Å, 6 Ba at 5.12 Å
Pb ×18 at 0.6260 0.8130 0.1097; neighbours 6 Pb at 3.18–3.43 Å, 4 Ba at 3.60–3.64 Å
Pb ×9 at 0.5000 0.0000 0.0000; neighbours 8 Pb at 3.42–3.62 Å, 4 Ba at 3.62 Å
Volume 128.3 Å³ per formula unit, formation energy -2.02 eV per formula unit

---

Li2MnSn3O8
Space group Cmc2_1 (No. 36), 168 atoms in the conventional cell
Cell: a = 18.316 Å, b = 10.564 Å, c = 9.877 Å
Li ×4 at 0.5000 0.4808 0.2795; neighbours 4 O at 1.81–2.15 Å
Li ×8 at 0.2497 0.9162 0.0065; neighbours 6 O at 2.02–2.23 Å
Li ×8 at 0.1810 0.4848 0.7763; neighbours 4 O at 1.81–2.34 Å
Li ×4 at 0.0000 0.8331 0.5059; neighbours 6 O at 2.01–2.18 Å
Mn ×8 at 0.3327 0.3335 0.6865; neighbours 4 O at 2.02–2.05 Å
Mn ×4 at 0.0000 0.6677 0.1866; neighbours 4 O at 2.05 Å
Sn ×8 at 0.0859 0.4070 0.0009; neighbours 6 O at 2.00–2.16 Å
Sn ×4 at 0.0000 0.3297 0.2798; neighbours 6 O at 2.07–2.18 Å
Sn ×8 at 0.4130 0.5727 0.4993; neighbours 6 O at 2.00–2.16 Å
Sn ×8 at 0.3286 0.8326 0.4976; neighbours 6 O at 2.00–2.16 Å
Sn ×8 at 0.3320 0.6653 0.7780; neighbours 6 O at 2.01–2.21 Å
O ×8 at 0.4080 0.2615 0.1236; neighbours 1 Mn at 2.05 Å, 3 Sn at 2.14–2.21 Å
O ×8 at 0.3359 0.6683 0.3939; neighbours 2 Sn at 2.02 Å, 1 Mn at 2.05 Å, 1 Li at 2.12 Å
O ×8 at 0.3354 0.5189 0.6349; neighbours 1 Mn at 2.02 Å, 2 Sn at 2.03–2.10 Å, 1 Li at 2.12 Å
O ×4 at 0.0000 0.6613 0.3941; neighbours 2 Sn at 2.03 Å, 1 Mn at 2.05 Å, 1 Li at 2.12 Å
O ×8 at 0.2625 0.7492 0.6361; neighbours 1 Mn at 2.02 Å, 2 Sn at 2.03–2.09 Å, 1 Li at 2.18 Å
O ×8 at 0.0756 0.7345 0.6398; neighbours 1 Mn at 2.03 Å, 2 Sn at 2.04–2.07 Å, 1 Li at 2.18 Å
O ×8 at 0.4168 0.0815 0.8885; neighbours 3 Sn at 2.09–2.15 Å, 1 Li at 2.34 Å
O ×8 at 0.0846 0.0818 0.8798; neighbours 2 Li at 1.95–2.18 Å, 2 Sn at 2.01–2.03 Å
O ×8 at 0.3355 0.9978 0.5965; neighbours 2 Li at 1.81–2.02 Å, 2 Sn at 2.00 Å
O ×4 at 0.0000 0.0032 0.5973; neighbours 2 Li at 1.81–2.01 Å, 2 Sn at 2.00 Å
O ×8 at 0.3376 0.1678 0.3791; neighbours 2 Li at 1.93–2.23 Å, 2 Sn at 2.01–2.03 Å
O ×8 at 0.2526 0.9132 0.3779; neighbours 2 Li at 1.91–2.21 Å, 2 Sn at 2.01 Å
O ×4 at 0.0000 0.8404 0.8845; neighbours 3 Sn at 2.07–2.16 Å, 1 Li at 2.15 Å
O ×4 at 0.0000 0.5202 0.6289; neighbours 1 Mn at 2.06 Å, 3 Sn at 2.16–2.18 Å
Volume 159.2 Å³ per formula unit, formation energy -29.35 eV per formula unit

---

NaMgZrPS2O12
Space group Cc (No. 9), 216 atoms in the conventional cell
Cell: a = 15.061 Å, b = 8.679 Å, c = 22.277 Å, β = 90.12 °
Na ×4 at 0.4927 0.5169 0.5054; neighbours 6 O at 2.27–2.72 Å
Na ×4 at 0.1508 0.5007 0.8390; neighbours 6 O at 2.28–2.75 Å
Na ×4 at 0.3366 0.0190 0.1724; neighbours 6 O at 2.27–2.66 Å
Mg ×4 at 0.4969 0.5092 0.6461; neighbours 6 O at 1.93–2.13 Å
Mg ×4 at 0.1680 0.5004 0.9797; neighbours 6 O at 1.95–2.14 Å
Mg ×4 at 0.3413 0.0003 0.3133; neighbours 6 O at 1.94–2.18 Å
Zr ×4 at 0.4996 0.4966 0.3547; neighbours 6 O at 1.97–2.12 Å
Zr ×4 at 0.1666 0.4996 0.6881; neighbours 6 O at 1.98–2.12 Å
Zr ×4 at 0.3367 0.0118 0.0216; neighbours 6 O at 1.94–2.17 Å
P ×4 at 0.4970 0.2053 0.2473; neighbours 4 O at 1.49–1.57 Å
P ×4 at 0.3140 0.6380 0.5804; neighbours 4 O at 1.49–1.58 Å
P ×4 at 0.4844 0.1447 0.9150; neighbours 4 O at 1.49–1.57 Å
S ×4 at 0.3548 0.6523 0.2482; neighbours 4 O at 1.44–1.49 Å
S ×4 at 0.1476 0.1404 0.2488; neighbours 4 O at 1.44–1.50 Å
S ×4 at 0.1657 0.2045 0.5819; neighbours 4 O at 1.44–1.49 Å
S ×4 at 0.0219 0.6540 0.5824; neighbours 4 O at 1.44–1.50 Å
S ×4 at 0.3294 0.7090 0.9152; neighbours 4 O at 1.44–1.50 Å
S ×4 at 0.1896 0.1503 0.9142; neighbours 4 O at 1.44–1.49 Å
O ×4 at 0.0063 0.8096 0.3044; neighbours 1 P at 1.57 Å, 1 Zr at 1.97 Å
O ×4 at 0.3993 0.5943 0.3034; neighbours 1 S at 1.49 Å, 1 Zr at 2.07 Å
O ×4 at 0.0960 0.1095 0.3045; neighbours 1 S at 1.49 Å, 1 Zr at 2.08 Å
O ×4 at 0.4959 0.6973 0.6922; neighbours 1 P at 1.49 Å, 1 Mg at 1.93 Å
O ×4 at 0.0997 0.9080 0.6962; neighbours 1 S at 1.44 Å, 1 Mg at 2.10 Å
O ×4 at 0.4046 0.3877 0.6954; neighbours 1 S at 1.44 Å, 1 Mg at 2.06 Å
O ×4 at 0.1711 0.2997 0.6375; neighbours 1 S at 1.49 Å, 1 Zr at 2.07 Å
O ×4 at 0.0623 0.5897 0.6381; neighbours 1 S at 1.49 Å, 1 Zr at 2.08 Å
O ×4 at 0.2570 0.6009 0.6371; neighbours 1 P at 1.56 Å, 1 Zr at 1.98 Å
O ×4 at 0.1615 0.6990 0.0295; neighbours 1 S at 1.44 Å, 1 Mg at 2.05 Å
O ×4 at 0.2665 0.4104 0.0247; neighbours 1 P at 1.49 Å, 1 Mg at 1.95 Å
O ×4 at 0.0703 0.3932 0.0300; neighbours 1 S at 1.44 Å, 1 Mg at 2.07 Å
O ×4 at 0.3360 0.8054 0.9699; neighbours 1 S at 1.48 Å, 1 Zr at 2.13 Å
O ×4 at 0.2309 0.0907 0.9703; neighbours 1 S at 1.49 Å, 1 Zr at 2.08 Å
O ×4 at 0.4268 0.1091 0.9722; neighbours 1 P at 1.57 Å, 1 Zr at 1.94 Å
O ×4 at 0.3269 0.1982 0.3617; neighbours 1 S at 1.44 Å, 1 Mg at 2.04 Å
O ×4 at 0.4372 0.9105 0.3602; neighbours 1 P at 1.49 Å, 1 Mg at 1.94 Å
O ×4 at 0.2383 0.8986 0.3621; neighbours 1 S at 1.44 Å, 1 Mg at 2.09 Å
O ×4 at 0.4120 0.3877 0.4157; neighbours 1 S at 1.50 Å, 1 Zr at 2.12 Å, 1 Na at 2.59 Å
O ×4 at 0.4913 0.6760 0.4147; neighbours 1 P at 1.56 Å, 1 Zr at 2.06 Å, 1 Na at 2.45 Å
O ×4 at 0.0991 0.9204 0.4142; neighbours 1 S at 1.49 Å, 1 Zr at 2.11 Å, 1 Na at 2.72 Å
O ×4 at 0.0897 0.1027 0.5850; neighbours 1 S at 1.45 Å, 1 Mg at 2.11 Å, 1 Na at 2.41 Å
O ×4 at 0.0154 0.8197 0.5867; neighbours 1 S at 1.44 Å, 1 Mg at 2.13 Å, 1 Na at 2.52 Å
O ×4 at 0.4050 0.5692 0.5859; neighbours 1 P at 1.50 Å, 1 Mg at 1.99 Å, 1 Na at 2.27 Å
O ×4 at 0.0824 0.3973 0.7481; neighbours 1 P at 1.56 Å, 1 Zr at 2.05 Å, 1 Na at 2.44 Å
O ×4 at 0.1581 0.6881 0.7484; neighbours 1 S at 1.50 Å, 1 Zr at 2.12 Å, 1 Na at 2.59 Å
O ×4 at 0.2666 0.4260 0.7482; neighbours 1 S at 1.49 Å, 1 Zr at 2.11 Å, 1 Na at 2.75 Å
O ×4 at 0.2530 0.6086 0.9181; neighbours 1 S at 1.45 Å, 1 Mg at 2.10 Å, 1 Na at 2.52 Å
O ×4 at 0.1807 0.3160 0.9168; neighbours 1 S at 1.45 Å, 1 Mg at 2.14 Å, 1 Na at 2.40 Å
O ×4 at 0.0748 0.5749 0.9226; neighbours 1 P at 1.50 Å, 1 Mg at 2.00 Å, 1 Na at 2.28 Å
O ×4 at 0.2485 0.8887 0.0820; neighbours 1 S at 1.49 Å, 1 Zr at 2.17 Å, 1 Na at 2.66 Å
O ×4 at 0.3222 0.1811 0.0819; neighbours 1 P at 1.58 Å, 1 Zr at 2.00 Å, 1 Na at 2.47 Å
O ×4 at 0.4305 0.9134 0.0814; neighbours 1 S at 1.50 Å, 1 Zr at 2.12 Å, 1 Na at 2.64 Å
O ×4 at 0.4161 0.1050 0.2525; neighbours 1 P at 1.50 Å, 1 Mg at 1.98 Å, 1 Na at 2.27 Å
O ×4 at 0.3409 0.8167 0.2521; neighbours 1 S at 1.45 Å, 1 Mg at 2.10 Å, 1 Na at 2.50 Å
O ×4 at 0.2342 0.0691 0.2529; neighbours 1 S at 1.45 Å, 1 Mg at 2.18 Å, 1 Na at 2.41 Å
Volume 242.7 Å³ per formula unit, formation energy -44.17 eV per formula unit

---

Na6Sn2O7
Space group P2_1/c (No. 14), 60 atoms in the conventional cell
Cell: a = 9.340 Å, b = 6.242 Å, c = 16.935 Å, β = 114.22 °
Na ×4 at 0.8551 0.3807 0.8845; neighbours 4 O at 2.23–2.31 Å
Na ×4 at 0.4732 0.6903 0.5425; neighbours 4 O at 2.24–2.31 Å
Na ×4 at 0.6170 0.6577 0.7415; neighbours 4 O at 2.27–2.66 Å
Na ×4 at 0.0983 0.2857 0.2902; neighbours 5 O at 2.29–2.54 Å
Na ×4 at 0.7277 0.9870 0.8893; neighbours 4 O at 2.32–2.47 Å
Na ×4 at 0.7344 0.6343 0.0168; neighbours 4 O at 2.23–2.41 Å
Sn ×4 at 0.6499 0.1820 0.6693; neighbours 4 O at 1.94–2.01 Å
Sn ×4 at 0.9321 0.1523 0.0917; neighbours 4 O at 1.93–2.03 Å
O ×4 at 0.6666 0.8867 0.6392; neighbours 1 Sn at 1.94 Å, 4 Na at 2.24–2.43 Å
O ×4 at 0.8607 0.7246 0.8488; neighbours 1 Sn at 1.94 Å, 4 Na at 2.24–2.54 Å
O ×4 at 0.4766 0.3356 0.5800; neighbours 1 Sn at 1.95 Å, 4 Na at 2.30–2.37 Å
O ×4 at 0.9435 0.8473 0.0781; neighbours 1 Sn at 1.93 Å, 3 Na at 2.23–2.45 Å
O ×4 at 0.6311 0.2412 0.7769; neighbours 1 Sn at 1.94 Å, 4 Na at 2.27–2.66 Å
O ×4 at 0.1486 0.6691 0.3140; neighbours 2 Sn at 2.01–2.03 Å, 2 Na at 2.37–2.44 Å
O ×4 at 0.7761 0.2891 0.9912; neighbours 1 Sn at 1.93 Å, 4 Na at 2.24–2.47 Å
Volume 225.1 Å³ per formula unit, formation energy -27.08 eV per formula unit

---

Zn3V4P6O24
Space group P-1 (No. 2), 37 atoms in the conventional cell
Cell: a = 6.329 Å, b = 7.846 Å, c = 9.310 Å, α = 105.54 °, β = 108.63 °, γ = 101.26 °
V ×2 at 0.3882 0.4614 0.1144; neighbours 6 O at 1.89–2.04 Å
V ×2 at 0.9551 0.2854 0.4777; neighbours 6 O at 1.90–2.07 Å
Zn ×2 at 0.7167 0.1869 0.7080; neighbours 5 O at 1.95–2.10 Å
Zn ×1 at 0.0000 0.0000 0.0000; neighbours 6 O at 1.98–2.23 Å
P ×2 at 0.7723 0.8559 0.2316; neighbours 4 O at 1.50–1.56 Å
P ×2 at 0.6040 0.7690 0.6321; neighbours 4 O at 1.52–1.56 Å
P ×2 at 0.9115 0.4082 0.1662; neighbours 4 O at 1.48–1.56 Å
O ×2 at 0.7267 0.9644 0.7632; neighbours 1 P at 1.54 Å, 2 Zn at 1.95–2.23 Å
O ×2 at 0.1072 0.7883 0.9136; neighbours 1 P at 1.48 Å, 1 Zn at 1.98 Å
O ×2 at 0.2145 0.9435 0.7076; neighbours 1 P at 1.50 Å, 1 V at 1.94 Å
O ×2 at 0.3685 0.7631 0.5064; neighbours 1 P at 1.56 Å, 1 Zn at 2.06 Å, 1 V at 2.07 Å
O ×2 at 0.0634 0.5420 0.6543; neighbours 1 P at 1.56 Å, 2 V at 2.05 Å
O ×2 at 0.7541 0.7201 0.5387; neighbours 1 P at 1.52 Å, 1 V at 1.90 Å
O ×2 at 0.9836 0.8195 0.3431; neighbours 1 P at 1.54 Å, 1 V at 2.01 Å, 1 Zn at 2.10 Å
O ×2 at 0.6909 0.4587 0.0809; neighbours 1 P at 1.55 Å, 2 V at 2.02–2.04 Å
O ×2 at 0.5433 0.7348 0.2289; neighbours 1 P at 1.56 Å, 1 V at 2.00 Å, 1 Zn at 2.06 Å
O ×2 at 0.1231 0.5399 0.1621; neighbours 1 P at 1.54 Å, 1 Zn at 2.02 Å, 1 V at 2.03 Å
O ×2 at 0.4494 0.3656 0.2842; neighbours 1 P at 1.52 Å, 1 V at 1.89 Å
O ×2 at 0.2280 0.2014 0.9413; neighbours 1 P at 1.55 Å, 1 V at 2.04 Å, 1 Zn at 2.23 Å
Volume 401.6 Å³ per formula unit, formation energy -92.83 eV per formula unit

---

Na8Ga2Sn2Si5SO24
Space group P1 (No. 1), 126 atoms in the conventional cell
Cell: a = 8.886 Å, b = 8.903 Å, c = 21.564 Å, α = 90.49 °, β = 90.04 °, γ = 119.80 °
Na: neighbours 6 to 8 O at 2.28–3.04 Å
Ga: neighbours 5 to 6 O at 1.83–2.28 Å
Si: neighbours 4 O at 1.60–1.65 Å
Sn: neighbours 6 O at 1.95–2.29 Å
S: neighbours 4 O at 1.45–1.49 Å
O: neighbours 0 to 1 Si at 1.60–1.65 Å, 0 to 1 Ga at 1.83–2.28 Å, 1 to 3 Na at 2.28–3.04 Å, 0 to 1 Sn at 1.95–2.29 Å, 0 to 1 S at 1.45–1.49 Å
Volume 493.4 Å³ per formula unit, formation energy -103.55 eV per formula unit

* * *

Relaxed crystal structures (±0.05 eV/atom)

### Li9Co5Mn2O16
Space group P1 (No. 1), 32 atoms in the conventional cell
Cell: a = 4.856 Å, b = 4.966 Å, c = 11.003 Å, α = 80.69 °, β = 85.43 °, γ = 79.96 °
Li ×1 at 0.2484 0.4373 0.0643; neighbours 6 O at 2.03–2.09 Å
Li ×1 at 0.7483 0.5659 0.9248; neighbours 6 O at 1.98–2.18 Å
Li ×1 at 0.2583 0.6899 0.7956; neighbours 6 O at 1.89–2.26 Å
Li ×1 at 0.2339 0.1981 0.3362; neighbours 6 O at 1.92–2.37 Å
Li ×1 at 0.7526 0.3102 0.2017; neighbours 6 O at 1.89–2.22 Å
Li ×1 at 0.2391 0.9337 0.5577; neighbours 6 O at 1.97–2.22 Å
Li ×1 at 0.7584 0.0588 0.4500; neighbours 6 O at 1.97–2.27 Å
Li ×1 at 0.7607 0.8043 0.6693; neighbours 6 O at 1.95–2.32 Å
Li ×1 at 0.9995 0.4994 0.5017; neighbours 6 O at 2.00–2.06 Å
Mn ×1 at 0.9998 0.0025 0.9965; neighbours 6 O at 1.87–1.94 Å
Mn ×1 at 0.5002 0.8731 0.1297; neighbours 6 O at 1.86–1.97 Å
Co ×1 at 0.4994 0.1245 0.8733; neighbours 6 O at 1.88–1.98 Å
Co ×1 at 0.0004 0.2486 0.7467; neighbours 6 O at 1.86–2.00 Å
Co ×1 at 0.5003 0.3734 0.6229; neighbours 6 O at 1.88–1.96 Å
Co ×1 at 0.4999 0.6257 0.3786; neighbours 6 O at 1.87–2.00 Å
Co ×1 at 0.0004 0.7519 0.2528; neighbours 6 O at 1.86–2.01 Å
O ×1 at 0.1337 0.0757 0.1471; neighbours 2 Mn at 1.90–1.94 Å, 1 Co at 2.00 Å, 3 Li at 2.03–2.37 Å
O ×1 at 0.6324 0.1932 0.0289; neighbours 2 Mn at 1.90–1.96 Å, 1 Co at 1.98 Å, 3 Li at 2.09–2.22 Å
O ×1 at 0.1279 0.3148 0.9060; neighbours 1 Mn at 1.88 Å, 2 Co at 1.92–2.00 Å, 3 Li at 2.05–2.21 Å
O ×1 at 0.1329 0.8355 0.3938; neighbours 2 Co at 1.86–1.91 Å, 4 Li at 1.94–2.07 Å
O ×1 at 0.6291 0.9497 0.2730; neighbours 1 Mn at 1.86 Å, 2 Co at 1.91–1.99 Å, 3 Li at 2.01–2.27 Å
O ×1 at 0.1317 0.5607 0.6610; neighbours 2 Co at 1.86–1.92 Å, 4 Li at 1.89–2.13 Å
O ×1 at 0.6017 0.6982 0.5286; neighbours 2 Co at 1.87–1.89 Å, 4 Li at 1.97–2.10 Å
O ×1 at 0.6278 0.4344 0.7797; neighbours 3 Co at 1.88–1.96 Å, 3 Li at 1.98–2.20 Å
O ×1 at 0.3672 0.8027 0.9746; neighbours 2 Mn at 1.90–1.97 Å, 1 Co at 1.97 Å, 3 Li at 2.07–2.26 Å
O ×1 at 0.8705 0.9261 0.8519; neighbours 1 Mn at 1.87 Å, 2 Co at 1.91–1.98 Å, 3 Li at 2.01–2.32 Å
O ×1 at 0.3716 0.0557 0.7267; neighbours 3 Co at 1.88–1.96 Å, 3 Li at 2.00–2.22 Å
O ×1 at 0.3721 0.5619 0.2187; neighbours 1 Mn at 1.87 Å, 2 Co at 1.92–2.00 Å, 3 Li at 2.06–2.22 Å
O ×1 at 0.8670 0.6849 0.0935; neighbours 2 Mn at 1.91–1.93 Å, 1 Co at 2.01 Å, 3 Li at 2.07–2.18 Å
O ×1 at 0.3988 0.3035 0.4709; neighbours 2 Co at 1.87 Å, 4 Li at 1.92–2.17 Å
O ×1 at 0.8679 0.4420 0.3384; neighbours 2 Co at 1.86–1.91 Å, 4 Li at 1.89–2.21 Å
O ×1 at 0.8683 0.1637 0.6054; neighbours 2 Co at 1.86–1.92 Å, 4 Li at 1.95–2.04 Å
Volume 257.5 Å³ per formula unit, formation energy -1.867 eV/atom

### Pm2CuSi
Space group Fm-3m (No. 225), 16 atoms in the conventional cell
Cell: a = 7.073 Å
Pm ×8 at 0.7500 0.7500 0.7500; neighbours 4 Si at 3.06 Å, 4 Cu at 3.06 Å, 6 Pm at 3.54 Å
Cu ×4 at 0.0000 0.5000 0.5000; neighbours 8 Pm at 3.06 Å
Si ×4 at 0.5000 0.5000 0.5000; neighbours 8 Pm at 3.06 Å
Volume 88.4 Å³ per formula unit, formation energy -0.463 eV/atom
Same arrangement of atoms: Y2AgTl, Ca2PdHg, Y2AlTl, MgLa2Tl